Relaxed crystal structure (computed, machine-learned potential, ±1.2 kcal/mol per atom)

### BN
Space group P4_2/mnm (No. 136), 8 atoms in the conventional cell
Cell: a = 4.391 Å, c = 2.536 Å
B ×4 at 0.6742 0.3258 0.5000
N ×4 at 0.3125 0.3125 0.5000
Volume 12.2 Å³ per formula unit, formation energy -56 kcal/mol